## Relaxed crystal structure (computed, ±1.2 kcal/mol per atom)

EuAg2Al3
Space group P6/mmm (No. 191), 6 atoms in the conventional cell
Cell: a = 5.561 Å, c = 4.394 Å
Eu ×1; neighbours 6 Ag at 3.21 Å, 12 Al at 3.54 Å, 2 Eu at 4.39 Å
Al ×3; neighbours 4 Ag at 2.72 Å, 4 Al at 2.78 Å, 4 Eu at 3.54 Å
Ag ×2; neighbours 6 Al at 2.72 Å, 3 Ag at 3.21 Å, 3 Eu at 3.21 Å
Volume 117.7 Å³ per formula unit, formation energy -42 kcal/mol
Same arrangement of atoms: PuPd2Al3, CeCu2Zn3, HoCo3Cu2, ThMn2Co3